# Crystal structure (calculated, ±0.7 kcal/mol per atom)

MgLaCrVO6
Space group Pc (No. 7), 20 atoms in the conventional cell
Cell: a = 5.249 Å, b = 5.375 Å, c = 9.222 Å, β = 124.44 °
La ×2 at 0.7413 0.2136 0.7467; neighbours 12 O at 2.33–3.21 Å
Mg ×2 at 0.2499 0.7020 0.7357; neighbours 6 O at 2.10–2.54 Å
V ×2 at 0.5028 0.2532 0.9985; neighbours 6 O at 1.80–2.03 Å
Cr ×2 at 0.0008 0.2528 0.4987; neighbours 6 O at 1.94–2.00 Å
O ×2 at 0.1833 0.7038 0.2531; neighbours 1 V at 1.92 Å, 1 Cr at 1.98 Å, 1 Mg at 2.23 Å, 2 La at 2.33–3.00 Å
O ×2 at 0.7426 0.4569 0.9683; neighbours 1 V at 1.80 Å, 1 Cr at 1.98 Å, 2 La at 2.42–3.12 Å, 1 Mg at 2.54 Å
O ×2 at 0.3282 0.4852 0.5573; neighbours 1 V at 1.92 Å, 1 Cr at 1.94 Å, 1 Mg at 2.24 Å, 2 La at 2.37–3.21 Å
O ×2 at 0.6265 0.9396 0.9396; neighbours 1 V at 1.99 Å, 1 Cr at 2.00 Å, 1 Mg at 2.21 Å, 2 La at 2.63–2.67 Å
O ×2 at 0.2518 0.9474 0.5508; neighbours 1 V at 1.96 Å, 1 Cr at 1.99 Å, 1 Mg at 2.16 Å, 2 La at 2.58–2.70 Å
O ×2 at 0.8729 0.2302 0.2514; neighbours 1 Cr at 1.98 Å, 1 V at 2.03 Å, 1 Mg at 2.10 Å, 2 La at 2.48–3.06 Å
Volume 107.3 Å³ per formula unit, formation energy −665 kcal/mol